# Crystal structures of Mg6WFe (calculated, ±5 kJ/mol)

A) Amm2, 149.2 Å³ per formula unit, relative energy 0.0 kJ/mol; a = 4.720 Å, b = 5.885 Å, c = 10.740 Å
   Mg (0.500, 0.262, 0.081): 2 Fe at 2.78–3.34 Å, 8 Mg at 2.80–3.08 Å, 2 W at 2.98 Å
   Mg (0.500, 0.000, 0.327): 10 Mg at 2.90–3.07 Å, 2 Fe at 2.95 Å
   Mg (0.000, 0.743, 0.423): 8 Mg at 2.86–3.11 Å, 2 W at 2.89–3.23 Å, 2 Fe at 3.03 Å
   Mg (0.000, 0.000, 0.170): 10 Mg at 2.90–3.11 Å, 2 W at 2.95 Å
   Fe (0.500, 0.500, 0.305): 2 W at 2.67 Å, 10 Mg at 2.78–3.34 Å
   W (0.000, 0.500, 0.189): 2 Fe at 2.67 Å, 10 Mg at 2.89–3.23 Å
B) Amm2, 149.3 Å³ per formula unit, relative energy 41.6 kJ/mol; a = 4.817 Å, b = 5.821 Å, c = 10.651 Å
   Mg (0.500, 0.251, 0.423): 8 Mg at 2.90–3.04 Å, 2 Fe at 2.99–3.07 Å, 2 W at 3.02–3.05 Å
   Mg (0.000, 0.744, 0.086): 8 Mg at 2.84–3.21 Å, 2 W at 2.95 Å, 2 Fe at 2.97 Å
   Mg (0.000, 0.000, 0.316): 10 Mg at 2.86–3.21 Å, 2 Fe at 2.87 Å
   Mg (0.000, 0.500, 0.321): 2 W at 2.87 Å, 10 Mg at 2.88–3.19 Å
   Fe (0.500, 0.000, 0.169): 10 Mg at 2.87–3.07 Å, 2 W at 2.91 Å
   W (0.500, 0.500, 0.174): 10 Mg at 2.87–3.05 Å, 2 Fe at 2.91 Å